# Crystal structures (calculated, ±1.2 kcal/mol per atom)

### YbYCd2
Space group Fm-3m (No. 225), 16 atoms in the conventional cell
Cell: a = 7.460 Å
Yb ×4 at 0.5000 0.0000 0.0000; neighbours 8 Cd at 3.23 Å, 6 Y at 3.73 Å
Y ×4 at 0.5000 0.5000 0.0000; neighbours 8 Cd at 3.23 Å, 6 Yb at 3.73 Å
Cd ×8 at 0.7500 0.2500 0.7500; neighbours 4 Y at 3.23 Å, 4 Yb at 3.23 Å
Volume 103.8 Å³ per formula unit, formation energy -31 kcal/mol

---

### La5C2Cl9
Space group P-1 (No. 2), 32 atoms in the conventional cell
Cell: a = 8.613 Å, b = 8.655 Å, c = 11.861 Å, α = 84.99 °, β = 85.65 °, γ = 61.24 °
La ×2 at 0.8725 0.7298 0.7277; neighbours 2 C at 2.46–2.49 Å, 7 Cl at 2.91–3.36 Å
La ×2 at 0.2075 0.6812 0.4909; neighbours 1 C at 2.34 Å, 7 Cl at 2.88–3.34 Å
La ×2 at 0.3937 0.3987 0.7846; neighbours 2 C at 2.47–2.51 Å, 7 Cl at 2.86–3.43 Å
La ×2 at 0.8974 0.2958 0.9911; neighbours 1 C at 2.33 Å, 7 Cl at 2.85–3.53 Å
La ×2 at 0.7653 0.0786 0.2574; neighbours 2 C at 2.48 Å, 6 Cl at 2.86–3.20 Å
C ×2 at 0.8563 0.3037 0.1875; neighbours 1 C at 1.48 Å, 4 La at 2.33–2.49 Å
C ×2 at 0.8246 0.3152 0.3112; neighbours 1 C at 1.48 Å, 4 La at 2.34–2.51 Å
Cl ×2 at 0.4852 0.9872 0.2280; neighbours 3 La at 2.91–3.00 Å
Cl ×2 at 0.7763 0.0405 0.0196; neighbours 3 La at 2.85–2.92 Å
Cl ×2 at 0.5417 0.6797 0.4493; neighbours 3 La at 2.86 Å
Cl ×2 at 0.3906 0.4164 0.2766; neighbours 4 La at 3.00–3.34 Å
Cl ×2 at 0.0837 0.3351 0.7680; neighbours 4 La at 3.00–3.20 Å
Cl ×2 at 0.1739 0.0526 0.5039; neighbours 4 La at 2.94–3.13 Å
Cl ×1 at 0.5000 0.5000 0.0000; neighbours 4 La at 3.00–3.11 Å
Cl ×2 at 0.8406 0.1297 0.7446; neighbours 5 La at 2.98–3.53 Å
Cl ×2 at 0.7826 0.6695 0.9689; neighbours 4 La at 2.89–3.33 Å
Cl ×1 at 0.0000 0.5000 0.5000; neighbours 4 La at 2.88–3.29 Å
Volume 385.8 Å³ per formula unit, formation energy -827 kcal/mol